## Crystal structures (computed, ±0.7 kcal/mol per atom)

### HfSnO3
Space group R-3 (No. 148), 30 atoms in the conventional cell
Cell: a = 5.385 Å, c = 20.477 Å
Hf ×6 at 0.0000 0.0000 0.3329
Sn ×6 at 0.0000 0.0000 0.1069
O ×18 at 0.6561 0.6570 0.0535
Volume 85.7 Å³ per formula unit, formation energy -321 kcal/mol

### Pr2HfS5
Space group Pnma (No. 62), 32 atoms in the conventional cell
Cell: a = 11.297 Å, b = 8.049 Å, c = 7.264 Å
Pr ×8 at 0.1721 0.4992 0.0544
Hf ×4 at 0.0091 0.2500 0.5722
S ×8 at 0.9237 0.0359 0.3231
S ×4 at 0.1917 0.2500 0.3559
S ×4 at 0.0047 0.2500 0.9432
S ×4 at 0.7906 0.2500 0.6641
Volume 165.1 Å³ per formula unit, formation energy -413 kcal/mol


## Crystal structures (±1.2 kcal/mol per atom)

### FeRe3O15
Space group P-1 (No. 2), 38 atoms in the conventional cell
Cell: a = 6.635 Å, b = 7.880 Å, c = 12.144 Å, α = 104.94 °, β = 96.70 °, γ = 99.90 °
Fe ×2 at 0.7517 0.3602 0.7440; neighbours 5 O at 1.62–1.88 Å
Re ×2 at 0.2714 0.4621 0.7672; neighbours 5 O at 1.68–2.48 Å
Re ×2 at 0.7726 0.0510 0.8837; neighbours 4 O at 1.70–1.85 Å
Re ×2 at 0.7727 0.6770 0.5815; neighbours 4 O at 1.70–1.79 Å
O ×2 at 0.0201 0.3160 0.7399; neighbours 1 Re at 1.80 Å, 1 Fe at 1.88 Å
O ×2 at 0.6712 0.1469 0.7700; neighbours 1 Fe at 1.79 Å, 1 Re at 1.85 Å
O ×2 at 0.8207 0.5176 0.6572; neighbours 1 Re at 1.79 Å, 1 Fe at 1.86 Å
O ×2 at 0.8008 0.4949 0.8743; neighbours 1 Fe at 1.62 Å
O ×2 at 0.2250 0.8767 0.4862; neighbours 1 O at 1.20 Å
O ×2 at 0.3156 0.0046 0.5649; neighbours 1 O at 1.20 Å
O ×2 at 0.4770 0.3698 0.7032; neighbours 1 Re at 1.81 Å, 1 Fe at 1.85 Å
O ×2 at 0.2540 0.6657 0.7511; neighbours 1 Re at 1.69 Å
O ×2 at 0.3504 0.5010 0.9101; neighbours 1 Re at 1.68 Å
O ×2 at 0.6817 0.1363 0.0069; neighbours 1 Re at 1.70 Å
O ×2 at 0.6865 0.8228 0.8368; neighbours 1 Re at 1.71 Å
O ×2 at 0.0373 0.1063 0.9131; neighbours 1 Re at 1.71 Å
O ×2 at 0.9202 0.8846 0.6529; neighbours 1 Re at 1.70 Å
O ×2 at 0.8376 0.6143 0.4453; neighbours 2 Re at 1.73–2.48 Å
O ×2 at 0.5183 0.6924 0.5670; neighbours 1 Re at 1.71 Å
Volume 297.8 Å³ per formula unit, formation energy -503 kcal/mol

### Zr2P
Space group Cmmm (No. 65), 108 atoms in the conventional cell
Cell: a = 18.999 Å, b = 29.339 Å, c = 3.604 Å
Zr ×8 at 0.0807 0.1192 0.0000; neighbours 3 P at 2.66–2.86 Å, 11 Zr at 3.07–3.60 Å
Zr ×4 at 0.7503 0.0000 0.5000; neighbours 4 P at 2.73–2.79 Å, 10 Zr at 3.03–3.60 Å
Zr ×4 at 0.6085 0.0000 0.0000; neighbours 4 P at 2.68 Å, 13 Zr at 3.21–4.12 Å
Zr ×4 at 0.8837 0.0000 0.0000; neighbours 4 P at 2.78 Å, 12 Zr at 3.11–3.60 Å
Zr ×4 at 0.0000 0.5569 0.5000; neighbours 3 P at 2.77–2.92 Å, 11 Zr at 3.12–3.60 Å
Zr ×4 at 0.0000 0.8075 0.5000; neighbours 4 P at 2.80 Å, 13 Zr at 3.10–4.14 Å
Zr ×4 at 0.0000 0.9485 0.5000; neighbours 2 P at 2.87 Å, 12 Zr at 3.02–4.14 Å
Zr ×4 at 0.0000 0.7216 0.0000; neighbours 4 P at 2.63–2.76 Å, 10 Zr at 3.05–3.60 Å
Zr ×4 at 0.7500 0.2500 0.0000; neighbours 4 P at 2.58–2.90 Å, 10 Zr at 3.09–3.60 Å
Zr ×8 at 0.9106 0.6215 0.0000; neighbours 5 P at 2.58–2.70 Å, 10 Zr at 3.12–3.60 Å
Zr ×8 at 0.2514 0.0831 0.0000; neighbours 5 P at 2.59–2.73 Å, 10 Zr at 3.03–3.61 Å
Zr ×8 at 0.8108 0.8296 0.5000; neighbours 5 P at 2.69–3.07 Å, 11 Zr at 3.12–3.69 Å
Zr ×8 at 0.8707 0.7155 0.5000; neighbours 5 P at 2.71–3.01 Å, 11 Zr at 3.05–3.69 Å
P ×4 at 0.0000 0.3437 0.5000; neighbours 9 Zr at 2.63–3.01 Å
P ×8 at 0.8927 0.7848 0.0000; neighbours 9 Zr at 2.72–2.90 Å
P ×8 at 0.2945 0.1670 0.0000; neighbours 7 Zr at 2.58–2.71 Å
P ×8 at 0.1488 0.0689 0.5000; neighbours 9 Zr at 2.66–3.07 Å
P ×8 at 0.3548 0.0635 0.5000; neighbours 8 Zr at 2.68–2.77 Å
Volume 55.8 Å³ per formula unit, formation energy -83 kcal/mol

### MnSb2F12
Space group P-1 (No. 2), 15 atoms in the conventional cell
Cell: a = 5.076 Å, b = 5.503 Å, c = 8.688 Å, α = 74.13 °, β = 89.55 °, γ = 62.95 °
Mn ×1 at 0.5000 0.5000 0.5000; neighbours 6 F at 2.11 Å
Sb ×2 at 0.7644 0.0118 0.2324; neighbours 6 F at 1.84–1.94 Å
F ×2 at 0.9495 0.2388 0.2104; neighbours 1 Sb at 1.85 Å
F ×2 at 0.0300 0.7624 0.1324; neighbours 1 Sb at 1.85 Å
F ×2 at 0.4841 0.7755 0.6329; neighbours 1 Sb at 1.93 Å, 1 Mn at 2.12 Å
F ×2 at 0.9646 0.2347 0.5690; neighbours 1 Sb at 1.94 Å, 1 Mn at 2.11 Å
F ×2 at 0.4203 0.2293 0.6982; neighbours 1 Sb at 1.92 Å, 1 Mn at 2.12 Å
F ×2 at 0.5243 0.7653 0.9439; neighbours 1 Sb at 1.84 Å
Volume 205.9 Å³ per formula unit, formation energy -878 kcal/mol